Crystal structures (computed, from a machine-learned potential, ±0.03 eV/atom)

### ZnMo2O4
Space group P1 (No. 1), 42 atoms in the conventional cell
Cell: a = 5.673 Å, b = 5.839 Å, c = 15.326 Å, α = 89.20 °, β = 89.69 °, γ = 66.68 °
Zn ×1 at 0.9742 0.7985 0.0344; neighbours 4 O at 1.97–2.04 Å
Zn ×1 at 0.7342 0.5078 0.3890; neighbours 5 O at 1.98–2.21 Å
Zn ×1 at 0.3027 0.3852 0.3371; neighbours 5 O at 1.96–2.26 Å
Zn ×1 at 0.4416 0.1608 0.6915; neighbours 5 O at 1.92–2.13 Å
Zn ×1 at 0.6293 0.5107 0.0031; neighbours 6 O at 1.95–2.25 Å
Zn ×1 at 0.7401 0.4866 0.6233; neighbours 4 O at 1.90–2.04 Å
Mo ×1 at 0.4757 0.2577 0.1541; neighbours 5 O at 1.98–2.19 Å, 3 Mo at 2.63–2.85 Å
Mo ×1 at 0.9905 0.2673 0.1530; neighbours 5 O at 1.96–2.20 Å, 2 Mo at 2.64–2.73 Å
Mo ×1 at 0.2130 0.9898 0.4946; neighbours 4 O at 1.91–2.13 Å, 2 Mo at 2.21–2.76 Å
Mo ×1 at 0.3989 0.8431 0.1642; neighbours 6 O at 2.00–2.18 Å, 3 Mo at 2.60–2.64 Å
Mo ×1 at 0.8325 0.9680 0.5002; neighbours 4 O at 1.99–2.11 Å, 2 Mo at 2.21–2.80 Å
Mo ×1 at 0.0639 0.8433 0.6936; neighbours 6 O at 2.04–2.22 Å, 2 Mo at 2.63 Å
Mo ×1 at 0.7973 0.8271 0.2510; neighbours 5 O at 1.91–2.36 Å, 2 Mo at 2.60–2.85 Å
Mo ×1 at 0.9152 0.6630 0.8315; neighbours 6 O at 2.03–2.17 Å, 3 Mo at 2.61–2.63 Å
Mo ×1 at 0.2484 0.5056 0.5126; neighbours 6 O at 2.05–2.16 Å, 2 Mo at 2.76–2.80 Å
Mo ×1 at 0.3748 0.6629 0.8276; neighbours 6 O at 2.02–2.19 Å, 3 Mo at 2.61–2.84 Å
Mo ×1 at 0.8476 0.2430 0.8431; neighbours 6 O at 2.08–2.23 Å, 3 Mo at 2.58–2.84 Å
Mo ×1 at 0.2835 0.1202 0.9203; neighbours 6 O at 2.00–2.27 Å, 1 Mo at 2.58 Å
O ×1 at 0.3292 0.6079 0.0788; neighbours 2 Zn at 1.95–1.99 Å, 2 Mo at 2.06–2.19 Å
O ×1 at 0.9354 0.4624 0.2625; neighbours 2 Mo at 1.96–1.99 Å, 2 Zn at 2.21–2.26 Å
O ×1 at 0.7872 0.6589 0.1127; neighbours 2 Zn at 1.97–2.25 Å, 3 Mo at 2.18–2.36 Å
O ×1 at 0.3011 0.1141 0.0599; neighbours 4 Mo at 2.12–2.17 Å
O ×1 at 0.0927 0.3192 0.4282; neighbours 2 Zn at 1.96–1.98 Å, 2 Mo at 2.03–2.11 Å
O ×1 at 0.4423 0.5179 0.2403; neighbours 1 Zn at 1.97 Å, 2 Mo at 1.98–2.14 Å
O ×1 at 0.7665 0.1517 0.6198; neighbours 2 Zn at 1.90–2.12 Å, 2 Mo at 2.09–2.22 Å
O ×1 at 0.0454 0.9541 0.2151; neighbours 3 Mo at 1.91–2.00 Å
O ×1 at 0.7791 0.1623 0.0669; neighbours 2 Zn at 2.04–2.10 Å, 2 Mo at 2.04–2.07 Å
O ×1 at 0.5835 0.2777 0.4442; neighbours 2 Mo at 1.99–2.12 Å, 2 Zn at 2.03–2.20 Å
O ×1 at 0.3605 0.7173 0.4164; neighbours 2 Mo at 1.91–2.16 Å, 1 Zn at 2.03 Å
O ×1 at 0.4457 0.0668 0.2651; neighbours 3 Mo at 1.94–2.12 Å, 1 Zn at 2.05 Å
O ×1 at 0.7436 0.9977 0.7703; neighbours 1 Zn at 2.00 Å, 3 Mo at 2.03–2.09 Å
O ×1 at 0.2397 0.2156 0.5872; neighbours 1 Zn at 1.92 Å, 2 Mo at 2.00–2.05 Å
O ×1 at 0.9284 0.6876 0.5916; neighbours 1 Zn at 1.93 Å, 3 Mo at 2.04–2.11 Å
O ×1 at 0.5866 0.7936 0.9114; neighbours 3 Mo at 2.01–2.11 Å, 1 Zn at 2.09 Å
O ×1 at 0.8228 0.8248 0.3754; neighbours 2 Mo at 1.91–2.11 Å, 1 Zn at 2.11 Å
O ×1 at 0.2236 0.0387 0.7796; neighbours 1 Zn at 2.13 Å, 4 Mo at 2.14–2.27 Å
O ×1 at 0.7063 0.5304 0.7510; neighbours 1 Zn at 1.98 Å, 3 Mo at 2.07–2.09 Å
O ×1 at 0.3699 0.7184 0.5958; neighbours 1 Zn at 2.04 Å, 3 Mo at 2.09–2.19 Å
O ×1 at 0.0572 0.8818 0.9134; neighbours 1 Zn at 2.01 Å, 4 Mo at 2.17–2.24 Å
O ×1 at 0.4948 0.3387 0.9051; neighbours 3 Mo at 2.08–2.09 Å, 1 Zn at 2.12 Å
O ×1 at 0.2246 0.4906 0.7449; neighbours 1 Zn at 2.01 Å, 3 Mo at 2.02–2.11 Å
O ×1 at 0.9704 0.4310 0.9403; neighbours 3 Mo at 2.00–2.14 Å, 1 Zn at 2.04 Å
Volume 77.7 Å³ per formula unit, formation energy -1.587 eV/atom

### ZnMo2O6
Space group Pmn2_1 (No. 31), 18 atoms in the conventional cell
Cell: a = 7.472 Å, b = 5.320 Å, c = 5.157 Å
Zn ×2 at 0.0000 0.7449 0.4979; neighbours 3 O at 1.96–1.99 Å
Mo ×4 at 0.7526 0.2530 0.4985; neighbours 6 O at 1.89–1.99 Å
O ×4 at 0.1921 0.9371 0.3176; neighbours 2 Mo at 1.97–1.98 Å, 1 Zn at 1.99 Å
O ×4 at 0.7939 0.4584 0.2016; neighbours 2 Mo at 1.89–1.91 Å
O ×2 at 0.0000 0.7718 0.8763; neighbours 1 Zn at 1.96 Å, 2 Mo at 1.99 Å
O ×2 at 0.0000 0.2786 0.5791; neighbours 2 Mo at 1.90 Å
Volume 102.5 Å³ per formula unit, formation energy -1.852 eV/atom

### ZnMo2O4
Space group P1 (No. 1), 56 atoms in the conventional cell
Cell: a = 5.685 Å, b = 6.233 Å, c = 19.671 Å, α = 96.27 °, β = 92.82 °, γ = 115.66 °
Zn ×1 at 0.8187 0.6753 0.0315; neighbours 4 O at 1.91–1.94 Å
Zn ×1 at 0.3509 0.7141 0.1300; neighbours 6 O at 2.01–2.19 Å
Zn ×1 at 0.5947 0.1639 0.2752; neighbours 4 O at 1.89–1.96 Å
Zn ×1 at 0.1429 0.2403 0.3910; neighbours 6 O at 2.02–2.10 Å
Zn ×1 at 0.9451 0.7748 0.6390; neighbours 5 O at 1.98–2.20 Å
Zn ×1 at 0.9987 0.9303 0.4943; neighbours 5 O at 2.01–2.05 Å
Zn ×1 at 0.6204 0.3175 0.8814; neighbours 4 O at 2.00–2.06 Å
Zn ×1 at 0.7563 0.4560 0.7396; neighbours 5 O at 1.93–2.18 Å
Mo ×1 at 0.8591 0.2083 0.1181; neighbours 6 O at 2.03–2.18 Å, 2 Mo at 2.55–2.66 Å
Mo ×1 at 0.2476 0.4792 0.2627; neighbours 6 O at 2.04–2.31 Å, 2 Mo at 2.58 Å
Mo ×1 at 0.3271 0.2078 0.1188; neighbours 6 O at 2.03–2.17 Å, 2 Mo at 2.52–2.66 Å
Mo ×1 at 0.4009 0.7166 0.5260; neighbours 4 O at 1.91–1.99 Å
Mo ×1 at 0.6417 0.7045 0.3560; neighbours 6 O at 2.04–2.20 Å, 3 Mo at 2.58–2.83 Å
Mo ×1 at 0.8787 0.7576 0.2315; neighbours 4 O at 1.90–2.16 Å, 2 Mo at 2.82–2.83 Å
Mo ×1 at 0.1539 0.2552 0.8171; neighbours 5 O at 1.98–2.55 Å, 2 Mo at 2.23–2.79 Å
Mo ×1 at 0.1004 0.7046 0.3561; neighbours 6 O at 2.02–2.19 Å, 3 Mo at 2.58–2.82 Å
Mo ×1 at 0.3830 0.2520 0.6202; neighbours 6 O at 2.02–2.19 Å, 1 Mo at 2.44 Å
Mo ×1 at 0.6590 0.2643 0.4629; neighbours 4 O at 1.97–2.08 Å
Mo ×1 at 0.9589 0.2605 0.6234; neighbours 6 O at 2.01–2.20 Å, 1 Mo at 2.44 Å
Mo ×1 at 0.6087 0.8242 0.8716; neighbours 6 O at 2.05–2.32 Å, 2 Mo at 2.48–2.69 Å
Mo ×1 at 0.0503 0.8365 0.8740; neighbours 6 O at 2.08–2.21 Å, 2 Mo at 2.48–2.79 Å
Mo ×1 at 0.4790 0.8007 0.7368; neighbours 6 O at 2.05–2.27 Å, 1 Mo at 2.69 Å
Mo ×1 at 0.4890 0.0360 0.0197; neighbours 6 O at 2.00–2.21 Å, 2 Mo at 2.52–2.55 Å
Mo ×1 at 0.1500 0.3558 0.9292; neighbours 5 O at 1.94–2.70 Å, 1 Mo at 2.23 Å
O ×1 at 0.1741 0.8593 0.0722; neighbours 2 Zn at 1.92–2.01 Å, 2 Mo at 2.04 Å
O ×1 at 0.5479 0.0912 0.1783; neighbours 2 Zn at 1.89–2.19 Å, 2 Mo at 2.08 Å
O ×1 at 0.6538 0.8599 0.0726; neighbours 2 Zn at 1.91–2.03 Å, 2 Mo at 2.04 Å
O ×1 at 0.6627 0.3736 0.0684; neighbours 1 Zn at 1.94 Å, 3 Mo at 2.00–2.10 Å
O ×1 at 0.0559 0.1045 0.1967; neighbours 4 Mo at 2.16–2.31 Å
O ×1 at 0.9461 0.3477 0.3218; neighbours 2 Zn at 1.94–2.06 Å, 2 Mo at 2.02 Å
O ×1 at 0.0160 0.5378 0.1877; neighbours 3 Mo at 1.99–2.14 Å, 1 Zn at 2.19 Å
O ×1 at 0.3309 0.5977 0.4256; neighbours 3 Mo at 1.99–2.20 Å, 1 Zn at 2.03 Å
O ×1 at 0.4361 0.3447 0.3238; neighbours 2 Zn at 1.93–2.10 Å, 2 Mo at 2.04 Å
O ×1 at 0.1718 0.3892 0.0673; neighbours 3 Mo at 2.03–2.70 Å, 1 Zn at 2.05 Å
O ×1 at 0.4275 0.8417 0.3015; neighbours 1 Zn at 1.96 Å, 3 Mo at 2.07–2.09 Å
O ×1 at 0.5136 0.5367 0.1884; neighbours 3 Mo at 2.01–2.14 Å, 1 Zn at 2.11 Å
O ×1 at 0.7538 0.9087 0.5661; neighbours 2 Mo at 1.91–2.13 Å, 2 Zn at 2.01–2.20 Å
O ×1 at 0.8359 0.6048 0.4329; neighbours 1 Zn at 2.04 Å, 3 Mo at 2.08–2.13 Å
O ×1 at 0.7868 0.0283 0.4280; neighbours 2 Mo at 1.98–2.14 Å, 2 Zn at 2.05–2.10 Å
O ×1 at 0.1189 0.1206 0.6883; neighbours 3 Mo at 2.01–2.55 Å, 1 Zn at 2.04 Å
O ×1 at 0.2219 0.8889 0.5691; neighbours 2 Mo at 1.93–2.14 Å, 2 Zn at 2.01–2.08 Å
O ×1 at 0.9784 0.9398 0.3209; neighbours 3 Mo at 1.90–2.05 Å, 1 Zn at 2.02 Å
O ×1 at 0.2203 0.3905 0.5503; neighbours 3 Mo at 1.97–2.09 Å
O ×1 at 0.2897 0.0234 0.4306; neighbours 2 Mo at 2.00–2.15 Å, 2 Zn at 2.04–2.07 Å
O ×1 at 0.6181 0.1304 0.6824; neighbours 1 Zn at 2.01 Å, 3 Mo at 2.19–2.27 Å
O ×1 at 0.4665 0.5298 0.7931; neighbours 3 Mo at 1.98–2.10 Å, 1 Zn at 2.18 Å
O ×1 at 0.5979 0.5981 0.6712; neighbours 2 Zn at 1.98–2.06 Å, 2 Mo at 2.05–2.07 Å
O ×1 at 0.7516 0.6495 0.9324; neighbours 2 Zn at 1.94–2.00 Å, 2 Mo at 2.06–2.08 Å
O ×1 at 0.9379 0.4747 0.8270; neighbours 2 Zn at 1.93–2.06 Å, 3 Mo at 2.14–2.63 Å
O ×1 at 0.7188 0.3733 0.5625; neighbours 3 Mo at 1.97–2.16 Å
O ×1 at 0.8523 0.9277 0.7958; neighbours 4 Mo at 2.00–2.14 Å
O ×1 at 0.1010 0.5925 0.6869; neighbours 2 Zn at 2.00–2.14 Å, 2 Mo at 2.09 Å
O ×1 at 0.2977 0.7251 0.9376; neighbours 4 Mo at 2.06–2.21 Å
O ×1 at 0.2609 0.1170 0.9528; neighbours 3 Mo at 1.94–2.08 Å
O ×1 at 0.3802 0.0042 0.8197; neighbours 1 Zn at 2.04 Å, 4 Mo at 2.12–2.42 Å
O ×1 at 0.7602 0.1524 0.9420; neighbours 1 Zn at 2.00 Å, 3 Mo at 2.07–2.18 Å
Volume 77.6 Å³ per formula unit, formation energy -1.570 eV/atom

### ZnMo3O7
Space group Pmmn (No. 59), 22 atoms in the conventional cell, origin choice 2
Cell: a = 5.455 Å, b = 9.974 Å, c = 5.281 Å
Zn ×2 at 0.2500 0.7500 0.7780; neighbours 6 O at 2.05–2.16 Å
Mo ×4 at 0.7500 0.0308 0.6599; neighbours 5 O at 1.71–2.07 Å
Mo ×2 at 0.7500 0.7500 0.4129; neighbours 5 O at 1.68–2.06 Å
O ×8 at 0.4978 0.1207 0.4209; neighbours 3 Mo at 2.06 Å, 1 Zn at 2.16 Å
O ×2 at 0.7500 0.7500 0.0951; neighbours 1 Mo at 1.68 Å
O ×4 at 0.7500 0.4001 0.9567; neighbours 1 Mo at 1.71 Å, 1 Zn at 2.05 Å
Volume 143.7 Å³ per formula unit, formation energy -1.566 eV/atom